Polymorphs of Li8FeO6 (calculated, machine-learned potential, ±7 meV/atom)

A) P-1, 121.0 Å³ per formula unit, relative energy 1 meV/atom
   Li: 4 to 5 O at 1.84–2.30 Å
   Fe: 6 O at 1.89–2.21 Å
   O: 5 to 6 Li at 1.84–2.30 Å, 1 Fe at 1.89–2.21 Å
B) Cmc2_1, 138.2 Å³ per formula unit, relative energy 0 meV/atom
   Li: 4 O at 1.91–2.19 Å
   Fe: 4 O at 1.76–1.87 Å
   O: 0 to 1 Fe at 1.76–1.87 Å, 4 to 7 Li at 1.91–2.19 Å